Crystal structures (calculated, ±5 kJ/mol per atom)

FeC4P4O10
Space group P2_1/c (No. 14), 76 atoms in the conventional cell
Cell: a = 9.112 Å, b = 12.608 Å, c = 13.120 Å, β = 130.61 °
Fe ×4; neighbours 4 C at 1.79–1.81 Å, 1 P at 2.12 Å
P ×4; neighbours 3 O at 1.61 Å, 1 Fe at 2.12 Å
P ×4; neighbours 3 O at 1.64–1.66 Å
P ×4; neighbours 3 O at 1.64–1.66 Å
P ×4; neighbours 3 O at 1.63–1.66 Å
C ×4; neighbours 1 O at 1.14 Å, 1 Fe at 1.81 Å
C ×4; neighbours 1 O at 1.14 Å, 1 Fe at 1.80 Å
C ×4; neighbours 1 O at 1.15 Å, 1 Fe at 1.80 Å
C ×4; neighbours 1 O at 1.15 Å, 1 Fe at 1.79 Å
O ×4; neighbours 2 P at 1.61–1.66 Å
O ×4; neighbours 1 C at 1.15 Å
O ×4; neighbours 1 C at 1.14 Å
O ×4; neighbours 2 P at 1.61–1.66 Å
O ×4; neighbours 2 P at 1.64 Å
O ×4; neighbours 1 C at 1.14 Å
O ×4; neighbours 2 P at 1.61–1.66 Å
O ×4; neighbours 1 C at 1.15 Å
O ×4; neighbours 2 P at 1.64 Å
O ×4; neighbours 2 P at 1.63 Å
Volume 286.1 Å³ per formula unit, formation energy -2378 kJ/mol

---

Mo4P9O32
Space group Cc (No. 9), 180 atoms in the conventional cell
Cell: a = 19.957 Å, b = 20.056 Å, c = 6.361 Å, β = 90.21 °
Mo ×4; neighbours 6 O at 1.87–2.02 Å
Mo ×4; neighbours 6 O at 1.83–2.03 Å
Mo ×4; neighbours 6 O at 1.94–2.02 Å
Mo ×4; neighbours 6 O at 1.82–2.02 Å
P ×4; neighbours 4 O at 1.44–1.59 Å
P ×4; neighbours 4 O at 1.50–1.58 Å
P ×4; neighbours 4 O at 1.44–1.59 Å
P ×4; neighbours 4 O at 1.44–1.63 Å
P ×4; neighbours 4 O at 1.49–1.59 Å
P ×4; neighbours 4 O at 1.50–1.57 Å
P ×4; neighbours 4 O at 1.44–1.63 Å
P ×4; neighbours 4 O at 1.52 Å
P ×4; neighbours 4 O at 1.50–1.58 Å
O ×4; neighbours 1 P at 1.52 Å, 1 Mo at 1.97 Å
O ×4; neighbours 1 P at 1.53 Å, 1 Mo at 1.95 Å
O ×4; neighbours 1 P at 1.44 Å
O ×4; neighbours 1 P at 1.52 Å, 1 Mo at 2.02 Å
O ×4; neighbours 1 P at 1.58 Å, 1 Mo at 1.87 Å
O ×4; neighbours 1 P at 1.53 Å, 1 Mo at 1.94 Å
O ×4; neighbours 1 P at 1.58 Å, 1 Mo at 1.87 Å
O ×4; neighbours 2 P at 1.57–1.60 Å
O ×4; neighbours 1 P at 1.52 Å, 1 Mo at 2.02 Å
O ×4; neighbours 1 P at 1.52 Å, 1 Mo at 1.97 Å
O ×4; neighbours 1 P at 1.44 Å
O ×4; neighbours 1 P at 1.50 Å, 1 Mo at 1.99 Å
O ×4; neighbours 1 P at 1.50 Å, 1 Mo at 1.99 Å
O ×4; neighbours 2 P at 1.59 Å
O ×4; neighbours 1 P at 1.44 Å
O ×4; neighbours 1 P at 1.52 Å, 1 Mo at 1.98 Å
O ×4; neighbours 2 P at 1.58 Å
O ×4; neighbours 1 P at 1.57 Å, 1 Mo at 1.90 Å
O ×4; neighbours 1 P at 1.50 Å, 1 Mo at 2.00 Å
O ×4; neighbours 1 P at 1.56 Å, 1 Mo at 1.90 Å
O ×4; neighbours 2 P at 1.58 Å
O ×4; neighbours 1 P at 1.51 Å, 1 Mo at 2.02 Å
O ×4; neighbours 1 P at 1.63 Å, 1 Mo at 1.82 Å
O ×4; neighbours 1 P at 1.52 Å, 1 Mo at 1.94 Å
O ×4; neighbours 1 P at 1.52 Å, 1 Mo at 2.03 Å
O ×4; neighbours 1 P at 1.52 Å, 1 Mo at 1.97 Å
O ×4; neighbours 1 P at 1.53 Å, 1 Mo at 1.94 Å
O ×4; neighbours 1 P at 1.63 Å, 1 Mo at 1.83 Å
O ×4; neighbours 1 P at 1.52 Å, 1 Mo at 1.96 Å
O ×4; neighbours 1 P at 1.53 Å, 1 Mo at 1.95 Å
O ×4; neighbours 1 P at 1.49 Å, 1 Mo at 2.02 Å
O ×4; neighbours 1 P at 1.44 Å
Volume 636.5 Å³ per formula unit, formation energy -9519 kJ/mol

---

NiH12Br2O14
Space group P1 (No. 1), 29 atoms in the conventional cell
Cell: a = 6.057 Å, b = 7.524 Å, c = 8.102 Å, α = 110.66 °, β = 107.33 °, γ = 90.69 °
Ni ×1; neighbours 6 O at 1.76–1.97 Å
H ×1; neighbours 1 O at 0.97 Å
H ×1; neighbours 1 O at 0.97 Å
H ×1; neighbours 1 O at 0.97 Å
H ×1; neighbours 1 O at 0.97 Å
H ×1; neighbours 1 O at 1.02 Å
H ×1; neighbours 1 O at 1.00 Å
H ×1; neighbours 1 O at 0.99 Å
H ×1; neighbours 1 O at 0.98 Å
H ×1; neighbours 1 O at 1.00 Å
H ×1; neighbours 1 O at 1.02 Å
H ×1; neighbours 1 O at 0.98 Å
H ×1; neighbours 1 O at 0.98 Å
Br ×1; neighbours 2 O at 1.69–1.78 Å
Br ×1; neighbours 2 O at 1.71–1.78 Å
O ×1; neighbours 1 Br at 1.69 Å
O ×1; neighbours 1 H at 1.00 Å, 1 Br at 1.78 Å
O ×1; neighbours 1 Ni at 1.76 Å
O ×1; neighbours 1 O at 1.36 Å, 1 Ni at 1.85 Å
O ×1; neighbours 1 O at 1.36 Å, 1 Ni at 1.86 Å
O ×1; neighbours 1 O at 1.27 Å, 1 Ni at 1.97 Å
O ×1; neighbours 1 O at 1.27 Å, 1 Ni at 1.92 Å
O ×1; neighbours 1 Br at 1.78 Å, 1 Ni at 1.93 Å
O ×1; neighbours 2 H at 0.97 Å
O ×1; neighbours 2 H at 0.97 Å
O ×1; neighbours 2 H at 0.97–0.99 Å
O ×1; neighbours 2 H at 0.97 Å
O ×1; neighbours 1 Br at 1.71 Å
O ×1; neighbours 3 H at 1.00–1.02 Å
Volume 327.0 Å³ per formula unit, formation energy -1585 kJ/mol

---

LiYb2Cd
Space group Fm-3m (No. 225), 16 atoms in the conventional cell
Cell: a = 7.652 Å
Li ×4; neighbours 8 Yb at 3.31 Å
Yb ×8; neighbours 4 Cd at 3.31 Å, 4 Li at 3.31 Å, 6 Yb at 3.83 Å
Cd ×4; neighbours 8 Yb at 3.31 Å
Volume 112.0 Å³ per formula unit, formation energy -56 kJ/mol